# Relaxed crystal structure (computed, ±1.2 kcal/mol per atom)

### EuC10
Space group Im-3 (No. 204), 132 atoms in the conventional cell
Cell: a = 12.478 Å
Eu ×12 at 0.0000 0.8754 0.5000; neighbours 14 C at 2.60–3.36 Å, 5 Eu at 3.11–4.94 Å
C ×24 at 0.0000 0.4052 0.1375; neighbours 2 C at 1.43 Å, 3 Eu at 2.60–3.20 Å
C ×48 at 0.0572 0.3559 0.2240; neighbours 3 C at 1.38–1.43 Å, 1 Eu at 2.70 Å
C ×48 at 0.8202 0.7522 0.6580; neighbours 3 C at 1.38–1.46 Å, 1 Eu at 3.36 Å
Volume 161.9 Å³ per formula unit, formation energy 177 kcal/mol